## Crystal structures (calculated, from a machine-learned potential, ±0.05 eV per atom)

PrEu3
Space group P6_3/mmc (No. 194), 8 atoms in the conventional cell
Cell: a = 7.842 Å, c = 6.325 Å
Pr ×2 at 0.6667 0.3333 0.2500; neighbours 12 Eu at 3.86–3.92 Å
Eu ×6 at 0.3398 0.1699 0.7500; neighbours 8 Eu at 3.84–4.00 Å, 4 Pr at 3.86–3.92 Å
Volume 168.4 Å³ per formula unit, formation energy 0.42 eV per formula unit

---

SrSm2O4
Space group Pnma (No. 62), 28 atoms in the conventional cell
Cell: a = 10.075 Å, b = 3.497 Å, c = 12.072 Å
Sr ×4 at 0.7516 0.2500 0.1480; neighbours 8 O at 2.64–2.97 Å
Sm ×4 at 0.5869 0.2500 0.3896; neighbours 7 O at 2.29–3.19 Å
Sm ×4 at 0.5720 0.2500 0.8863; neighbours 6 O at 2.24–2.42 Å
O ×4 at 0.5030 0.7500 0.7850; neighbours 3 Sm at 2.24–2.29 Å, 2 Sr at 2.69–2.97 Å
O ×4 at 0.5700 0.2500 0.5805; neighbours 3 Sm at 2.31–2.38 Å, 2 Sr at 2.64 Å
O ×4 at 0.6342 0.7500 0.0152; neighbours 4 Sm at 2.39–3.19 Å, 2 Sr at 2.65 Å
O ×4 at 0.7177 0.7500 0.3154; neighbours 3 Sm at 2.28–2.37 Å, 2 Sr at 2.69 Å
Volume 106.3 Å³ per formula unit, formation energy -24.95 eV per formula unit

---

SrU2S5
Space group Pnma (No. 62), 32 atoms in the conventional cell
Cell: a = 12.236 Å, b = 7.955 Å, c = 7.312 Å
Sr ×4 at 0.5052 0.2500 0.0715; neighbours 8 S at 2.79–3.76 Å
U ×8 at 0.8194 0.0002 0.0089; neighbours 8 S at 2.65–2.99 Å
S ×4 at 0.7831 0.2500 0.2896; neighbours 4 U at 2.85–2.89 Å, 2 Sr at 2.90–3.76 Å
S ×4 at 0.6846 0.2500 0.8115; neighbours 1 Sr at 2.90 Å, 4 U at 2.96–2.98 Å
S ×4 at 0.4992 0.2500 0.4781; neighbours 4 U at 2.97–2.99 Å, 1 Sr at 2.97 Å
S ×8 at 0.6212 0.5396 0.1632; neighbours 2 U at 2.65–2.69 Å, 2 Sr at 2.79–2.85 Å
Volume 177.9 Å³ per formula unit, formation energy -14.62 eV per formula unit

---

SrCaHg2
Space group Fm-3m (No. 225), 16 atoms in the conventional cell
Cell: a = 7.670 Å
Sr ×4 at 0.0000 0.0000 0.5000; neighbours 8 Hg at 3.32 Å, 6 Ca at 3.83 Å
Ca ×4 at 0.0000 0.0000 0.0000; neighbours 8 Hg at 3.32 Å, 6 Sr at 3.83 Å
Hg ×8 at 0.7500 0.7500 0.7500; neighbours 4 Sr at 3.32 Å, 4 Ca at 3.32 Å
Volume 112.8 Å³ per formula unit, formation energy -2.31 eV per formula unit